Crystal structures (computed, from a machine-learned potential, ±0.03 eV per atom)

### Hg2Ta2F11
Space group C2/c (No. 15), 120 atoms in the conventional cell
Cell: a = 22.751 Å, b = 7.463 Å, c = 14.453 Å, β = 126.53 °
Ta ×8 at 0.1512 0.2307 0.0210
Ta ×8 at 0.8958 0.1945 0.8682
Hg ×8 at 0.2917 0.7588 0.1230
Hg ×8 at 0.0679 0.2685 0.2877
F ×8 at 0.1678 0.7138 0.0972
F ×8 at 0.2974 0.9054 0.4943
F ×8 at 0.0614 0.3488 0.9243
F ×8 at 0.1296 0.0911 0.8957
F ×8 at 0.1616 0.3250 0.1509
F ×8 at 0.9748 0.2757 0.0131
F ×8 at 0.6078 0.8862 0.7152
F ×8 at 0.0447 0.0508 0.6504
F ×8 at 0.8130 0.0735 0.7444
F ×8 at 0.0987 0.0258 0.0390
F ×8 at 0.7351 0.4132 0.6201
Volume 246.5 Å³ per formula unit, formation energy -42.88 eV per formula unit

---

### TlHgF3
Space group Pbam (No. 55), 40 atoms in the conventional cell
Cell: a = 6.207 Å, b = 12.847 Å, c = 8.776 Å
Tl ×4 at 0.2622 0.3798 0.0000
Tl ×4 at 0.2543 0.3738 0.5000
Hg ×8 at 0.7487 0.3746 0.7493
F ×4 at 0.7196 0.3335 0.0000
F ×4 at 0.6899 0.4141 0.5000
F ×8 at 0.9629 0.2381 0.7028
F ×4 at 0.0000 0.0000 0.8076
F ×4 at 0.0000 0.5000 0.7891
Volume 87.5 Å³ per formula unit, formation energy -8.07 eV per formula unit

---

### K3HoF6
Space group P2_1/c (No. 14), 20 atoms in the conventional cell
Cell: a = 6.256 Å, b = 6.535 Å, c = 10.779 Å, β = 124.15 °
K ×2 at 0.0000 0.5000 0.5000
K ×4 at 0.2229 0.0561 0.7432
Ho ×2 at 0.5000 0.5000 0.0000
F ×4 at 0.2519 0.7687 0.9228
F ×4 at 0.3971 0.4361 0.7752
F ×4 at 0.1687 0.3215 0.9487
Volume 182.3 Å³ per formula unit, formation energy -35.66 eV per formula unit

---

### K3HoF6
Space group Fm-3m (No. 225), 40 atoms in the conventional cell
Cell: a = 9.230 Å
K ×8 at 0.2500 0.2500 0.7500
K ×4 at 0.0000 0.0000 0.0000
Ho ×4 at 0.0000 0.0000 0.5000
F ×24 at 0.7326 0.0000 0.0000
Volume 196.6 Å³ per formula unit, formation energy -34.79 eV per formula unit
Same arrangement of atoms: Ca3WO6, Sr3MoO6, K3ErCl6, Rb3MoF6